# Relaxed crystal structures (computed, ±0.05 eV/atom)

### BeC2N2
Space group P4_2nm (No. 102), 10 atoms in the conventional cell
Cell: a = 5.340 Å, c = 5.348 Å
Be ×2; neighbours 2 N at 1.68 Å
C ×4; neighbours 1 N at 1.16 Å
N ×4; neighbours 1 C at 1.16 Å, 1 Be at 1.68 Å
Volume 76.3 Å³ per formula unit, formation energy -0.173 eV/atom

### CsNa3PbO4
Space group P-1 (No. 2), 36 atoms in the conventional cell
Cell: a = 6.730 Å, b = 8.664 Å, c = 11.555 Å, α = 82.60 °, β = 76.28 °, γ = 79.39 °
Cs ×2; neighbours 8 O at 3.09–3.38 Å
Cs ×2; neighbours 9 O at 3.07–4.00 Å
Na ×2; neighbours 4 O at 2.24–2.37 Å
Na ×2; neighbours 4 O at 2.28–2.43 Å
Na ×2; neighbours 4 O at 2.26–2.44 Å
Na ×2; neighbours 4 O at 2.23–2.44 Å
Na ×2; neighbours 4 O at 2.26–2.42 Å
Na ×2; neighbours 4 O at 2.25–2.47 Å
Pb ×2; neighbours 4 O at 2.06–2.08 Å
Pb ×2; neighbours 4 O at 2.06–2.08 Å
O ×2; neighbours 1 Pb at 2.08 Å, 3 Na at 2.24–2.36 Å, 2 Cs at 3.07–3.32 Å
O ×2; neighbours 1 Pb at 2.06 Å, 3 Na at 2.26–2.44 Å, 2 Cs at 3.13–3.38 Å
O ×2; neighbours 1 Pb at 2.08 Å, 3 Na at 2.23–2.34 Å, 2 Cs at 3.09–3.16 Å
O ×2; neighbours 1 Pb at 2.06 Å, 3 Na at 2.25–2.44 Å, 2 Cs at 3.29–3.34 Å
O ×2; neighbours 1 Pb at 2.06 Å, 3 Na at 2.29–2.43 Å, 2 Cs at 3.20–3.27 Å
O ×2; neighbours 1 Pb at 2.06 Å, 3 Na at 2.26–2.42 Å, 2 Cs at 3.17–3.36 Å
O ×2; neighbours 1 Pb at 2.06 Å, 3 Na at 2.28–2.47 Å, 2 Cs at 3.20–3.27 Å
O ×2; neighbours 1 Pb at 2.06 Å, 3 Na at 2.30–2.37 Å, 3 Cs at 3.21–4.00 Å
Volume 160.2 Å³ per formula unit, formation energy -1.490 eV/atom

### LiMnPO4
Space group Cc (No. 9), 224 atoms in the conventional cell
Cell: a = 17.468 Å, b = 9.905 Å, c = 16.477 Å, β = 99.08 °
Li ×4; neighbours 4 O at 1.91–1.98 Å
Li ×4; neighbours 4 O at 1.95–2.00 Å
Li ×4; neighbours 4 O at 1.93–1.99 Å
Li ×4; neighbours 4 O at 1.92–1.98 Å
Li ×4; neighbours 4 O at 1.92–1.98 Å
Li ×4; neighbours 4 O at 1.94–1.99 Å
Li ×4; neighbours 4 O at 1.93–2.01 Å
Li ×4; neighbours 4 O at 1.93–1.97 Å
Mn ×4; neighbours 4 O at 2.02–2.05 Å
Mn ×4; neighbours 4 O at 2.03–2.06 Å
Mn ×4; neighbours 4 O at 2.05–2.07 Å
Mn ×4; neighbours 4 O at 2.05 Å
Mn ×4; neighbours 4 O at 2.03–2.05 Å
Mn ×4; neighbours 4 O at 2.03–2.06 Å
Mn ×4; neighbours 4 O at 2.05–2.06 Å
Mn ×4; neighbours 4 O at 2.06 Å
P ×4; neighbours 4 O at 1.53 Å
P ×4; neighbours 4 O at 1.53 Å
P ×4; neighbours 4 O at 1.53 Å
P ×4; neighbours 4 O at 1.53 Å
P ×4; neighbours 4 O at 1.53 Å
P ×4; neighbours 4 O at 1.53 Å
P ×4; neighbours 4 O at 1.53 Å
P ×4; neighbours 4 O at 1.53 Å
O ×4; neighbours 1 P at 1.54 Å, 1 Li at 1.97 Å, 1 Mn at 2.04 Å
O ×4; neighbours 1 P at 1.53 Å, 1 Li at 2.00 Å, 1 Mn at 2.04 Å
O ×4; neighbours 1 P at 1.54 Å, 1 Li at 1.95 Å, 1 Mn at 2.03 Å
O ×4; neighbours 1 P at 1.53 Å, 1 Li at 1.95 Å, 1 Mn at 2.06 Å
O ×4; neighbours 1 P at 1.53 Å, 1 Li at 1.96 Å, 1 Mn at 2.04 Å
O ×4; neighbours 1 P at 1.54 Å, 1 Li at 1.96 Å, 1 Mn at 2.02 Å
O ×4; neighbours 1 P at 1.53 Å, 1 Li at 1.96 Å, 1 Mn at 2.06 Å
O ×4; neighbours 1 P at 1.54 Å, 1 Li at 1.95 Å, 1 Mn at 2.06 Å
O ×4; neighbours 1 P at 1.54 Å, 1 Li at 1.93 Å, 1 Mn at 2.06 Å
O ×4; neighbours 1 P at 1.53 Å, 1 Li at 1.97 Å, 1 Mn at 2.05 Å
O ×4; neighbours 1 P at 1.53 Å, 1 Li at 1.98 Å, 1 Mn at 2.07 Å
O ×4; neighbours 1 P at 1.54 Å, 1 Li at 1.92 Å, 1 Mn at 2.06 Å
O ×4; neighbours 1 P at 1.54 Å, 1 Li at 1.96 Å, 1 Mn at 2.05 Å
O ×4; neighbours 1 P at 1.54 Å, 1 Li at 1.99 Å, 1 Mn at 2.05 Å
O ×4; neighbours 1 P at 1.54 Å, 1 Li at 1.92 Å, 1 Mn at 2.05 Å
O ×4; neighbours 1 P at 1.54 Å, 1 Li at 1.99 Å, 1 Mn at 2.05 Å
O ×4; neighbours 1 P at 1.53 Å, 1 Li at 1.98 Å, 1 Mn at 2.07 Å
O ×4; neighbours 1 P at 1.53 Å, 1 Li at 1.97 Å, 1 Mn at 2.04 Å
O ×4; neighbours 1 P at 1.54 Å, 1 Li at 1.95 Å, 1 Mn at 2.03 Å
O ×4; neighbours 1 P at 1.54 Å, 1 Li at 1.97 Å, 1 Mn at 2.06 Å
O ×4; neighbours 1 P at 1.54 Å, 1 Li at 1.97 Å, 1 Mn at 2.03 Å
O ×4; neighbours 1 P at 1.53 Å, 1 Li at 2.01 Å, 1 Mn at 2.06 Å
O ×4; neighbours 1 P at 1.53 Å, 1 Li at 1.96 Å, 1 Mn at 2.06 Å
O ×4; neighbours 1 P at 1.54 Å, 1 Li at 1.94 Å, 1 Mn at 2.07 Å
O ×4; neighbours 1 P at 1.54 Å, 1 Li at 1.93 Å, 1 Mn at 2.05 Å
O ×4; neighbours 1 P at 1.53 Å, 1 Li at 1.95 Å, 1 Mn at 2.05 Å
O ×4; neighbours 1 P at 1.53 Å, 1 Li at 1.98 Å, 1 Mn at 2.07 Å
O ×4; neighbours 1 P at 1.54 Å, 1 Li at 1.91 Å, 1 Mn at 2.06 Å
O ×4; neighbours 1 P at 1.54 Å, 1 Li at 1.99 Å, 1 Mn at 2.05 Å
O ×4; neighbours 1 P at 1.54 Å, 1 Li at 1.98 Å, 1 Mn at 2.06 Å
O ×4; neighbours 1 P at 1.54 Å, 1 Li at 1.93 Å, 1 Mn at 2.05 Å
O ×4; neighbours 1 P at 1.53 Å, 1 Li at 1.96 Å, 1 Mn at 2.06 Å
Volume 88.0 Å³ per formula unit, formation energy -2.558 eV/atom

### TlHgO3
Space group Cm (No. 8), 10 atoms in the conventional cell
Cell: a = 10.756 Å, b = 4.380 Å, c = 3.590 Å, β = 97.36 °
Tl ×2; neighbours 5 O at 2.08–2.28 Å
Hg ×2; neighbours 6 O at 2.05–2.59 Å
O ×2; neighbours 2 Hg at 2.05–2.41 Å, 1 Tl at 2.08 Å
O ×2; neighbours 2 Tl at 2.19–2.28 Å, 2 Hg at 2.29 Å
O ×2; neighbours 2 Hg at 2.06–2.59 Å, 2 Tl at 2.26 Å
Volume 83.9 Å³ per formula unit, formation energy -0.278 eV/atom